Crystal structures (computed, ±4 kJ/mol per atom)

### TlSbS2
Space group P-1 (No. 2), 16 atoms in the conventional cell
Cell: a = 6.103 Å, b = 6.254 Å, c = 11.698 Å, α = 101.45 °, β = 97.65 °, γ = 104.37 °
Tl ×2 at 0.8947 0.7172 0.0826; neighbours 6 S at 2.99–3.47 Å
Tl ×2 at 0.4423 0.6929 0.3359; neighbours 7 S at 3.07–3.57 Å
Sb ×2 at 0.5972 0.2203 0.1579; neighbours 4 S at 2.41–2.91 Å
Sb ×2 at 0.0397 0.2171 0.4074; neighbours 4 S at 2.42–2.77 Å
S ×2 at 0.0104 0.1895 0.6385; neighbours 2 Sb at 2.42–2.77 Å, 3 Tl at 3.07–3.20 Å
S ×2 at 0.3671 0.7847 0.6182; neighbours 2 Sb at 2.46–2.61 Å, 3 Tl at 3.09–3.57 Å
S ×2 at 0.9966 0.7793 0.8253; neighbours 2 Sb at 2.46–2.71 Å, 3 Tl at 2.99–3.46 Å
S ×2 at 0.4091 0.8176 0.0948; neighbours 2 Sb at 2.41–2.91 Å, 4 Tl at 3.02–3.47 Å
Volume 104.0 Å³ per formula unit, formation energy -138 kJ/mol

### U2SbS2
Space group C2/m (No. 12), 10 atoms in the conventional cell
Cell: a = 16.747 Å, b = 3.818 Å, c = 3.660 Å, β = 90.54 °
U ×4 at 0.6359 0.5000 0.7263; neighbours 5 S at 2.78–2.88 Å, 4 Sb at 3.14–3.97 Å
Sb ×2 at 0.5000 0.0000 0.0000; neighbours 8 U at 3.14–3.97 Å
S ×4 at 0.8077 0.5000 0.7581; neighbours 5 U at 2.78–2.88 Å
Volume 117.0 Å³ per formula unit, formation energy -648 kJ/mol

### USbS
Space group P4/nmm (No. 129), 6 atoms in the conventional cell, origin choice 2
Cell: a = 4.076 Å, c = 8.486 Å
U ×2 at 0.2500 0.2500 0.6982; neighbours 5 S at 2.80–2.94 Å, 4 Sb at 3.27 Å
Sb ×2 at 0.2500 0.7500 0.0000; neighbours 4 Sb at 2.88 Å, 4 U at 3.27 Å
S ×2 at 0.2500 0.2500 0.3688; neighbours 5 U at 2.80–2.94 Å
Volume 70.5 Å³ per formula unit, formation energy -377 kJ/mol
Same arrangement of atoms: USbSe, PrSbSe